## Crystal structures (calculated, ±0.03 eV/atom)

### Sm4AlSi5N7O7
Space group P1 (No. 1), 72 atoms in the conventional cell
Cell: a = 6.809 Å, b = 6.823 Å, c = 20.586 Å, α = 85.39 °, β = 82.62 °, γ = 88.74 °
Sm: neighbours 3 to 7 N at 2.15–3.36 Å, 2 to 4 O at 2.23–3.21 Å
Al: neighbours 1 to 3 O at 1.76–1.82 Å, 0 to 3 N at 1.86–2.02 Å
Si: neighbours 1 to 3 O at 1.59–1.79 Å, 0 to 3 N at 1.66–2.12 Å, 0 to 2 Si at 2.25–2.44 Å
N: neighbours 0 to 2 Si at 1.66–2.12 Å, 1 to 4 Sm at 2.15–3.36 Å, 0 to 1 Al at 1.86–2.02 Å, 0 to 1 N at 1.45–1.58 Å
O: neighbours 0 to 1 Al at 1.76–1.82 Å, 1 to 3 Sm at 2.23–3.21 Å, 0 to 2 Si at 1.59–1.79 Å
Volume 315.1 Å³ per formula unit, formation energy -1.835 eV/atom

---

### Sr10Sm6Al6Si30N54O7
Space group Fmm2 (No. 42), 452 atoms in the conventional cell
Cell: a = 16.914 Å, b = 33.133 Å, c = 9.867 Å
Sr ×8 at 0.1610 0.5000 0.3233
Sr ×16 at 0.8356 0.1508 0.3263
Sr ×8 at 0.0000 0.3526 0.3256
Sr ×4 at 0.0000 0.5000 0.6349
Sr ×4 at 0.0000 0.5000 0.0091
Sm ×8 at 0.0000 0.3036 0.0124
Sm ×8 at 0.0000 0.1934 0.1411
Sm ×8 at 0.2500 0.2500 0.5556
Al ×16 at 0.6764 0.4104 0.8254
Al ×8 at 0.0000 0.4464 0.3148
Si ×16 at 0.8458 0.0478 0.3242
Si ×16 at 0.0912 0.2363 0.8096
Si ×16 at 0.7528 0.0488 0.5786
Si ×16 at 0.4119 0.0896 0.5729
Si ×16 at 0.6595 0.3314 0.9808
Si ×16 at 0.6734 0.3291 0.6646
Si ×16 at 0.9110 0.4047 0.0734
Si ×8 at 0.0000 0.4033 0.8219
N ×16 at 0.2549 0.1742 0.5652
N ×16 at 0.9133 0.0689 0.9140
N ×16 at 0.1079 0.2864 0.4637
N ×8 at 0.0000 0.2253 0.7380
N ×16 at 0.7568 0.4410 0.9054
N ×8 at 0.0000 0.0793 0.6467
N ×8 at 0.2473 0.5000 0.1133
N ×8 at 0.0000 0.4235 0.6606
N ×16 at 0.9046 0.3530 0.0822
N ×16 at 0.1801 0.1455 0.8226
N ×16 at 0.8416 0.2210 0.6943
N ×16 at 0.6670 0.0684 0.6615
N ×16 at 0.4080 0.1405 0.5695
N ×16 at 0.9156 0.4199 0.9026
N ×16 at 0.8357 0.4298 0.1523
N ×8 at 0.8849 0.5000 0.8322
O ×16 at 0.9097 0.2140 0.3299
O ×8 at 0.0000 0.3546 0.8254
O ×4 at 0.0000 0.5000 0.2842
Volume 1382.4 Å³ per formula unit, formation energy -1.637 eV/atom

---

### SrAl2SiN2O3
Space group P2_12_12_1 (No. 19), 36 atoms in the conventional cell
Cell: a = 4.917 Å, b = 8.043 Å, c = 11.264 Å
Sr ×4 at 0.0170 0.5432 0.6643; neighbours 6 O at 2.50–3.18 Å, 3 N at 2.81–3.11 Å
Al ×4 at 0.9958 0.1631 0.1623; neighbours 3 O at 1.73–1.76 Å, 1 N at 1.84 Å
Al ×4 at 0.4841 0.0290 0.0426; neighbours 2 O at 1.75–1.77 Å, 2 N at 1.84–1.86 Å
Si ×4 at 0.4978 0.2025 0.5748; neighbours 1 O at 1.66 Å, 3 N at 1.71–1.73 Å
N ×4 at 0.7877 0.6557 0.0087; neighbours 2 Si at 1.72 Å, 1 Al at 1.86 Å, 1 Sr at 2.81 Å
N ×4 at 0.8294 0.9801 0.0962; neighbours 1 Si at 1.71 Å, 2 Al at 1.84 Å, 2 Sr at 3.07–3.11 Å
O ×4 at 0.1524 0.8686 0.6682; neighbours 2 Al at 1.75–1.77 Å, 2 Sr at 2.50–2.70 Å
O ×4 at 0.6302 0.7919 0.8049; neighbours 1 Si at 1.66 Å, 1 Al at 1.76 Å, 2 Sr at 2.69–3.18 Å
O ×4 at 0.5462 0.6534 0.5836; neighbours 2 Al at 1.73 Å, 2 Sr at 2.64–2.90 Å
Volume 111.4 Å³ per formula unit, formation energy -2.627 eV/atom

---

### Y2Al9Si27N45O3
Space group P1 (No. 1), 86 atoms in the conventional cell
Cell: a = 7.821 Å, b = 7.848 Å, c = 17.063 Å, α = 89.94 °, β = 89.82 °, γ = 60.36 °
Y: neighbours 9 to 10 N at 2.18–3.19 Å, 1 O at 3.19 Å
Al: neighbours 3 to 4 N at 1.77–1.91 Å, 0 to 1 O at 1.84–1.98 Å
Si: neighbours 3 to 4 N at 1.65–1.84 Å, 0 to 1 O at 1.69–1.79 Å
N: neighbours 1 to 3 Si at 1.65–1.84 Å, 0 to 2 Al at 1.77–1.91 Å, 0 to 1 Y at 2.18–3.19 Å
O: neighbours 1 to 2 Si at 1.69–1.79 Å, 1 to 2 Al at 1.84–1.98 Å, 0 to 1 Y at 3.19 Å
Volume 910.3 Å³ per formula unit, formation energy -1.406 eV/atom

---

### Y4AlSiNO8
Space group P2_1/c (No. 14), 60 atoms in the conventional cell
Cell: a = 7.584 Å, b = 10.362 Å, c = 10.803 Å, β = 109.57 °
Y ×4 at 0.8237 0.6187 0.9280; neighbours 7 O at 2.26–3.18 Å, 1 N at 2.37 Å
Y ×4 at 0.3443 0.6277 0.9192; neighbours 7 O at 2.23–2.79 Å
Y ×4 at 0.5318 0.9100 0.8087; neighbours 6 O at 2.21–2.35 Å
Y ×4 at 0.0195 0.9009 0.7802; neighbours 6 O at 2.23–2.83 Å, 1 N at 2.36 Å
Al ×4 at 0.7382 0.6872 0.6314; neighbours 3 O at 1.74–1.77 Å, 1 N at 1.81 Å
Si ×4 at 0.1567 0.6834 0.6144; neighbours 3 O at 1.63–1.65 Å, 1 N at 1.67 Å
N ×4 at 0.9524 0.7443 0.6120; neighbours 1 Si at 1.67 Å, 1 Al at 1.81 Å, 2 Y at 2.36 Å
O ×4 at 0.7187 0.5285 0.6810; neighbours 1 Al at 1.75 Å, 3 Y at 2.30–2.68 Å
O ×4 at 0.1962 0.5320 0.6637; neighbours 1 Si at 1.65 Å, 3 Y at 2.35–2.79 Å
O ×4 at 0.7479 0.7787 0.7724; neighbours 1 Al at 1.77 Å, 3 Y at 2.26–2.40 Å
O ×4 at 0.3123 0.7611 0.7350; neighbours 1 Si at 1.65 Å, 3 Y at 2.21–2.83 Å
O ×4 at 0.5796 0.7316 0.4796; neighbours 1 Al at 1.74 Å, 3 Y at 2.23–2.61 Å
O ×4 at 0.1815 0.7032 0.4713; neighbours 1 Si at 1.63 Å, 3 Y at 2.29–3.18 Å
O ×4 at 0.4341 0.9947 0.6065; neighbours 4 Y at 2.24–2.29 Å
O ×4 at 0.9236 0.0243 0.6007; neighbours 4 Y at 2.23–2.30 Å
Volume 200.0 Å³ per formula unit, formation energy -3.557 eV/atom

---

### YAl6Si30N45O3
Space group P1 (No. 1), 85 atoms in the conventional cell
Cell: a = 7.781 Å, b = 7.800 Å, c = 16.948 Å, α = 89.69 °, β = 89.90 °, γ = 60.48 °
Y: neighbours 9 N at 2.29–3.14 Å, 1 O at 3.16 Å
Al: neighbours 3 to 4 N at 1.77–1.91 Å, 0 to 1 O at 1.86 Å
Si: neighbours 3 to 4 N at 1.65–1.82 Å, 0 to 1 O at 1.69–1.83 Å
N: neighbours 1 to 3 Si at 1.65–1.82 Å, 0 to 2 Al at 1.77–1.91 Å, 0 to 1 Y at 2.29–3.14 Å
O: neighbours 1 to 3 Si at 1.69–1.83 Å, 0 to 2 Al at 1.86 Å, 0 to 1 Y at 3.16 Å
Volume 895.0 Å³ per formula unit, formation energy -1.371 eV/atom